## Crystal structures of MgPm2S4 (calculated, machine-learned potential, ±1.1 kcal/mol)

A) P-1, 162.1 Å³ per formula unit, energy above the lowest 15.4 kcal/mol; a = 7.064 Å, b = 10.007 Å, c = 10.528 Å, α = 63.8 °, β = 83.1 °, γ = 76.3 °
   Pm: 7 S at 2.70–3.75 Å
   Mg: 5 S at 2.48–2.68 Å
   S: 0 to 2 Mg at 2.48–2.68 Å, 3 to 4 Pm at 2.70–3.75 Å

B) Pnma, 181.1 Å³ per formula unit, energy above the lowest 4.6 kcal/mol; a = 13.679 Å, b = 8.069 Å, c = 6.562 Å
   Pm: 6 S at 2.77–2.86 Å
   Mg: 4 S at 2.38–2.47 Å
   S: 1 Mg at 2.38–2.47 Å, 3 Pm at 2.77–2.86 Å

C) Pca2_1, 157.6 Å³ per formula unit, energy above the lowest 0.0 kcal/mol; a = 12.820 Å, b = 7.684 Å, c = 12.795 Å
   Pm: 6 to 7 S at 2.71–3.06 Å
   Mg: 6 S at 2.51–2.78 Å
   S: 1 to 2 Mg at 2.51–2.78 Å, 3 to 4 Pm at 2.71–3.06 Å


## Crystal structures of MgPmSe3 (±0.8 kcal/mol)

a) R-3, 132.1 Å³ per formula unit, relative energy 9.6 kcal/mol; a = 7.167 Å, c = 17.816 Å
   Pm (0.667, 0.333, 0.688): 6 Se at 2.86–2.91 Å
   Mg (0.333, 0.667, 0.820): 6 Se at 2.64–2.79 Å
   Se (0.656, 0.694, 0.915): 2 Mg at 2.64–2.79 Å, 2 Pm at 2.86–2.91 Å

b) C2/m, 133.5 Å³ per formula unit, relative energy 18.5 kcal/mol; a = 8.449 Å, b = 11.734 Å, c = 6.088 Å, β = 117.7 °
   Pm (0.770, 0.000, 0.330): 7 Se at 2.84–3.70 Å
   Mg (0.500, 0.173, 0.500): 4 Se at 2.55–2.60 Å
   Se (0.516, 0.344, 0.253): 1 Mg at 2.55 Å, 2 Pm at 2.97 Å
   Se (0.611, 0.000, 0.803): 2 Mg at 2.60 Å, 3 Pm at 2.84–3.70 Å

c) P-1, 123.6 Å³ per formula unit, relative energy 0.0 kcal/mol; a = 5.857 Å, b = 7.193 Å, c = 7.287 Å, α = 111.6 °, β = 97.2 °, γ = 113.8 °
   Pm (0.066, 0.847, 0.194): 7 Se at 2.91–3.26 Å
   Mg (0.331, 0.668, 0.499): 6 Se at 2.68–2.73 Å
   Se (0.858, 0.399, 0.199): 2 Mg at 2.69 Å, 2 Pm at 2.96 Å
   Se (0.319, 0.304, 0.203): 2 Mg at 2.68 Å, 2 Pm at 2.95–2.98 Å
   Se (0.658, 0.922, 0.346): 2 Mg at 2.71–2.73 Å, 3 Pm at 2.91–3.26 Å